# Crystal structures (computed, machine-learned potential, ±0.7 kcal/mol per atom)

### La2CrNbO6
Space group P-1 (No. 2), 10 atoms in the conventional cell
Cell: a = 5.449 Å, b = 5.498 Å, c = 5.507 Å, α = 63.32 °, β = 62.52 °, γ = 62.95 °
La ×2 at 0.7514 0.7513 0.7542; neighbours 12 O at 2.40–3.34 Å
Nb ×1 at 0.5000 0.5000 0.5000; neighbours 6 O at 2.07–2.11 Å
Cr ×1 at 0.0000 0.0000 0.0000; neighbours 6 O at 1.98 Å
O ×2 at 0.3247 0.1648 0.7698; neighbours 1 Cr at 1.98 Å, 1 Nb at 2.09 Å, 4 La at 2.40–3.32 Å
O ×2 at 0.7571 0.3214 0.1665; neighbours 1 Cr at 1.98 Å, 1 Nb at 2.07 Å, 4 La at 2.43–3.34 Å
O ×2 at 0.1616 0.7709 0.3222; neighbours 1 Cr at 1.98 Å, 1 Nb at 2.11 Å, 4 La at 2.40–3.29 Å
Volume 124.2 Å³ per formula unit, formation energy -707 kcal/mol

---

### LaNd3Cr4O12
Space group Pm (No. 6), 20 atoms in the conventional cell
Cell: a = 5.414 Å, b = 7.686 Å, c = 5.495 Å, β = 90.02 °
La ×1 at 0.4921 0.0000 0.4607; neighbours 12 O at 2.39–3.32 Å
Nd ×1 at 0.0098 0.0000 0.9544; neighbours 10 O at 2.33–3.15 Å
Nd ×1 at 0.5094 0.5000 0.5476; neighbours 10 O at 2.34–3.15 Å
Nd ×1 at 0.9912 0.5000 0.0450; neighbours 12 O at 2.33–3.29 Å
Cr ×2 at 0.0003 0.7483 0.4997; neighbours 6 O at 1.96–1.99 Å
Cr ×2 at 0.4995 0.2513 0.0007; neighbours 6 O at 1.97–1.98 Å
O ×1 at 0.5826 0.0000 0.0116; neighbours 2 Cr at 1.98 Å, 2 Nd at 2.33–3.12 Å, 2 La at 2.52–3.07 Å
O ×1 at 0.9285 0.0000 0.5224; neighbours 2 Cr at 1.98 Å, 2 La at 2.39–3.07 Å, 2 Nd at 2.41–3.15 Å
O ×1 at 0.4174 0.5000 0.9814; neighbours 2 Cr at 1.97 Å, 4 Nd at 2.33–3.15 Å
O ×1 at 0.0836 0.5000 0.4766; neighbours 2 Cr at 1.96 Å, 4 Nd at 2.34–3.16 Å
O ×2 at 0.2049 0.7923 0.2059; neighbours 2 Cr at 1.98 Å, 2 Nd at 2.36–2.68 Å, 1 La at 2.63 Å
O ×2 at 0.2895 0.2123 0.7115; neighbours 2 Cr at 1.97 Å, 1 La at 2.40 Å, 3 Nd at 2.60–3.29 Å
O ×2 at 0.7910 0.2950 0.7906; neighbours 2 Cr at 1.98 Å, 3 Nd at 2.37–2.71 Å, 1 La at 3.32 Å
O ×2 at 0.7076 0.7051 0.2917; neighbours 2 Cr at 1.98 Å, 2 Nd at 2.37–2.58 Å, 1 La at 2.71 Å
Volume 228.6 Å³ per formula unit, formation energy -1458 kcal/mol

---

### La3NdCr4O12
Space group Pm (No. 6), 20 atoms in the conventional cell
Cell: a = 5.471 Å, b = 7.729 Å, c = 5.482 Å, β = 90.03 °
La ×1 at 0.0056 0.0000 0.0323; neighbours 12 O at 2.40–3.23 Å
La ×1 at 0.5060 0.5000 0.4691; neighbours 12 O at 2.40–3.22 Å
La ×1 at 0.9929 0.5000 0.9670; neighbours 12 O at 2.40–3.29 Å
Nd ×1 at 0.4925 0.0000 0.5393; neighbours 12 O at 2.35–3.26 Å
Cr ×2 at 0.9997 0.2485 0.4997; neighbours 6 O at 1.97 Å
Cr ×2 at 0.5004 0.7512 0.0007; neighbours 6 O at 1.96–1.98 Å
O ×2 at 0.7850 0.2864 0.2151; neighbours 2 Cr at 1.97 Å, 3 La at 2.42–2.71 Å, 1 Nd at 3.26 Å
O ×2 at 0.7164 0.7132 0.7163; neighbours 2 Cr at 1.98 Å, 3 La at 2.42–3.23 Å, 1 Nd at 2.71 Å
O ×2 at 0.2188 0.7890 0.7815; neighbours 2 Cr at 1.98 Å, 3 La at 2.43–3.22 Å, 1 Nd at 2.58 Å
O ×2 at 0.2870 0.2063 0.2872; neighbours 2 Cr at 1.98 Å, 1 Nd at 2.39 Å, 3 La at 2.62–3.29 Å
O ×1 at 0.5703 0.0000 0.9785; neighbours 2 Cr at 1.96 Å, 2 La at 2.40–3.10 Å, 2 Nd at 2.44–3.10 Å
O ×1 at 0.9190 0.0000 0.4904; neighbours 2 Cr at 1.97 Å, 2 Nd at 2.35–3.15 Å, 2 La at 2.56–3.01 Å
O ×1 at 0.4294 0.5000 0.0139; neighbours 2 Cr at 1.98 Å, 4 La at 2.40–3.09 Å
O ×1 at 0.0698 0.5000 0.5087; neighbours 2 Cr at 1.98 Å, 4 La at 2.40–3.09 Å
Volume 231.8 Å³ per formula unit, formation energy -1460 kcal/mol